Crystal structure (calculated, machine-learned potential, ±0.03 eV/atom)

CrPtN5Cl5
Space group P1 (No. 1), 48 atoms in the conventional cell
Cell: a = 6.196 Å, b = 10.243 Å, c = 16.924 Å, α = 89.11 °, β = 87.39 °, γ = 72.71 °
Cr ×1 at 0.1604 0.8033 0.0031
Cr ×1 at 0.3296 0.6644 0.5165
Cr ×1 at 0.9270 0.1600 0.9878
Cr ×1 at 0.5535 0.2261 0.5200
Pt ×1 at 0.4193 0.2544 0.8968
Pt ×1 at 0.0145 0.3773 0.4514
Pt ×1 at 0.6700 0.7096 0.0902
Pt ×1 at 0.7600 0.8229 0.5738
N ×1 at 0.4902 0.8888 0.7864
N ×1 at 0.4104 0.4537 0.2066
N ×1 at 0.4411 0.1135 0.1940
N ×1 at 0.7236 0.4194 0.7376
N ×1 at 0.5736 0.0826 0.2373
N ×1 at 0.6838 0.5076 0.7776
N ×1 at 0.6674 0.8544 0.8031
N ×1 at 0.3336 0.5386 0.2476
N ×1 at 0.0927 0.7575 0.8980
N ×1 at 0.4776 0.7014 0.4493
N ×1 at 0.9097 0.2329 0.1720
N ×1 at 0.6927 0.1677 0.6180
N ×1 at 0.9931 0.2058 0.0924
N ×1 at 0.7506 0.0691 0.6787
N ×1 at 0.1840 0.7175 0.8202
N ×1 at 0.1283 0.8774 0.3227
N ×1 at 0.0801 0.6441 0.8531
N ×1 at 0.1084 0.9770 0.2940
N ×1 at 0.0030 0.3142 0.1419
N ×1 at 0.8837 0.1379 0.6651
Cl ×1 at 0.5560 0.2983 0.0166
Cl ×1 at 0.1865 0.3133 0.5744
Cl ×1 at 0.5284 0.6626 0.9712
Cl ×1 at 0.5154 0.0047 0.5075
Cl ×1 at 0.0478 0.3447 0.9404
Cl ×1 at 0.4088 0.2694 0.3963
Cl ×1 at 0.2998 0.8156 0.1270
Cl ×1 at 0.0577 0.8780 0.5156
Cl ×1 at 0.0416 0.6176 0.0478
Cl ×1 at 0.4694 0.7483 0.6261
Cl ×1 at 0.7914 0.1444 0.8621
Cl ×1 at 0.9162 0.1752 0.4550
Cl ×1 at 0.3082 0.2259 0.7742
Cl ×1 at 0.8466 0.4291 0.3341
Cl ×1 at 0.7811 0.7488 0.2099
Cl ×1 at 0.0118 0.6469 0.6358
Cl ×1 at 0.2670 0.9932 0.9546
Cl ×1 at 0.0878 0.5867 0.4369
Cl ×1 at 0.8214 0.9722 0.0383
Cl ×1 at 0.5954 0.4460 0.5409
Volume 256.1 Å³ per formula unit, formation energy −0.115 eV/atom